## Crystal structures (computed, ±0.05 eV/atom)

V5H18N3O17
Space group P-1 (No. 2), 172 atoms in the conventional cell
Cell: a = 10.101 Å, b = 10.290 Å, c = 16.548 Å, α = 84.00 °, β = 86.99 °, γ = 70.63 °
V: neighbours 6 O at 1.60–2.32 Å
H: neighbours 0 to 1 N at 1.02–1.04 Å, 0 to 1 O at 0.97 Å
N: neighbours 4 H at 1.02–1.04 Å
O: neighbours 0 to 6 V at 1.60–2.32 Å, 0 to 2 H at 0.97 Å
Volume 403.3 Å³ per formula unit, formation energy -1.428 eV/atom

V3H4NO8
Space group P-1 (No. 2), 32 atoms in the conventional cell
Cell: a = 4.927 Å, b = 7.921 Å, c = 8.444 Å, α = 89.93 °, β = 90.00 °, γ = 81.81 °
V ×2 at 0.9488 0.3153 0.4453; neighbours 5 O at 1.60–1.99 Å
V ×2 at 0.9489 0.3153 0.0550; neighbours 5 O at 1.60–1.99 Å
V ×2 at 0.5786 0.5712 0.7499; neighbours 6 O at 1.60–2.25 Å
H ×2 at 0.6688 0.9470 0.7495; neighbours 1 N at 1.04 Å
H ×2 at 0.5352 0.8944 0.1543; neighbours 1 N at 1.02 Å
H ×2 at 0.5261 0.8919 0.3488; neighbours 1 N at 1.02 Å
H ×2 at 0.7526 0.1416 0.7536; neighbours 1 N at 1.02 Å
N ×2 at 0.4103 0.9246 0.2500; neighbours 4 H at 1.02–1.04 Å
O ×2 at 0.9147 0.8293 0.4347; neighbours 1 V at 1.60 Å
O ×2 at 0.9150 0.8293 0.0651; neighbours 1 V at 1.60 Å
O ×2 at 0.8894 0.7534 0.7498; neighbours 3 V at 1.88–2.25 Å
O ×2 at 0.8144 0.5035 0.9131; neighbours 3 V at 1.83–1.99 Å
O ×2 at 0.8145 0.5034 0.5870; neighbours 3 V at 1.83–1.99 Å
O ×2 at 0.6206 0.5715 0.2500; neighbours 1 V at 1.60 Å
O ×2 at 0.6270 0.2687 0.4000; neighbours 2 V at 1.72–1.97 Å
O ×2 at 0.6273 0.2688 0.1004; neighbours 2 V at 1.72–1.97 Å
Volume 163.1 Å³ per formula unit, formation energy -1.759 eV/atom